Crystal structures (computed, from a machine-learned potential, ±3 kJ/mol per atom)

CsLiBeF4
Space group P2_1/c (No. 14), 28 atoms in the conventional cell
Cell: a = 5.319 Å, b = 8.762 Å, c = 10.563 Å, β = 119.87 °
Cs ×4 at 0.0220 0.4987 0.7702; neighbours 14 F at 2.97–3.91 Å
Li ×4 at 0.6627 0.1865 0.9178; neighbours 4 F at 1.82–1.84 Å
Be ×4 at 0.3284 0.1982 0.0837; neighbours 4 F at 1.54 Å
F ×4 at 0.3902 0.2545 0.2350; neighbours 1 Be at 1.54 Å, 1 Li at 1.82 Å, 4 Cs at 3.06–3.89 Å
F ×4 at 0.3353 0.0221 0.0847; neighbours 1 Be at 1.54 Å, 1 Li at 1.83 Å, 3 Cs at 3.15–3.26 Å
F ×4 at 0.0247 0.2551 0.9661; neighbours 1 Be at 1.55 Å, 1 Li at 1.83 Å, 4 Cs at 2.97–3.91 Å
F ×4 at 0.5605 0.2596 0.0491; neighbours 1 Be at 1.55 Å, 1 Li at 1.84 Å, 3 Cs at 2.97–3.59 Å
Volume 106.7 Å³ per formula unit, formation energy -2291 kJ/mol

---

Cs2Be3Mn2F12
Space group P2_13 (No. 198), 76 atoms in the conventional cell
Cell: a = 10.296 Å
Cs ×4 at 0.0436 0.0436 0.0436; neighbours 15 F at 3.01–3.72 Å
Cs ×4 at 0.8153 0.8153 0.8153; neighbours 15 F at 3.02–3.52 Å
Mn ×4 at 0.3339 0.3339 0.3339; neighbours 6 F at 2.09–2.13 Å
Mn ×4 at 0.5981 0.5981 0.5981; neighbours 6 F at 2.09–2.12 Å
Be ×12 at 0.0182 0.2122 0.3750; neighbours 4 F at 1.53–1.56 Å
F ×12 at 0.0060 0.0694 0.3324; neighbours 1 Be at 1.54 Å, 1 Mn at 2.09 Å, 2 Cs at 3.01–3.52 Å
F ×12 at 0.2653 0.4985 0.4385; neighbours 1 Be at 1.56 Å, 1 Mn at 2.13 Å, 3 Cs at 3.22–3.28 Å
F ×12 at 0.0429 0.7998 0.2316; neighbours 1 Be at 1.55 Å, 1 Mn at 2.12 Å, 3 Cs at 3.08–3.62 Å
F ×12 at 0.1599 0.2512 0.3991; neighbours 1 Be at 1.53 Å, 1 Mn at 2.09 Å, 2 Cs at 3.02–3.72 Å
Volume 272.9 Å³ per formula unit, formation energy -6135 kJ/mol

* * *

Crystal structures (±5 kJ/mol per atom)

### CsBeH3
Space group P2_1/m (No. 11), 10 atoms in the conventional cell
Cell: a = 4.993 Å, b = 5.810 Å, c = 7.673 Å, β = 108.71 °
Cs ×2 at 0.3170 0.2500 0.7325; neighbours 9 H at 2.99–3.21 Å
Be ×2 at 0.7362 0.7500 0.7385; neighbours 3 H at 1.39 Å
H ×4 at 0.1969 0.0424 0.3286; neighbours 1 Be at 1.39 Å, 3 Cs at 2.99–3.20 Å
H ×2 at 0.4202 0.2500 0.1394; neighbours 1 Be at 1.40 Å, 3 Cs at 3.00–3.21 Å
Volume 105.4 Å³ per formula unit, formation energy -92 kJ/mol

### Cs2BeO2
Space group P2_1/c (No. 14), 20 atoms in the conventional cell
Cell: a = 8.047 Å, b = 6.046 Å, c = 11.655 Å, β = 131.53 °
Cs ×4 at 0.3755 0.0517 0.2692; neighbours 6 O at 2.94–3.68 Å
Cs ×4 at 0.7962 0.3951 0.6187; neighbours 6 O at 2.86–3.86 Å
Be ×4 at 0.0938 0.4367 0.9778; neighbours 3 O at 1.50–1.59 Å
O ×4 at 0.1619 0.6007 0.1100; neighbours 2 Be at 1.59 Å, 5 Cs at 2.95–3.63 Å
O ×4 at 0.7701 0.8589 0.5598; neighbours 1 Be at 1.50 Å, 7 Cs at 2.86–3.86 Å
Volume 106.1 Å³ per formula unit, formation energy -999 kJ/mol

### Cs2BeO2
Space group I4/mmm (No. 139), 10 atoms in the conventional cell
Cell: a = 4.307 Å, c = 12.771 Å
Cs ×4 at 0.5000 0.5000 0.8450; neighbours 5 O at 2.97–3.09 Å
Be ×2 at 0.0000 0.0000 0.0000; neighbours 2 O at 1.43 Å
O ×4 at 0.5000 0.5000 0.6121; neighbours 1 Be at 1.43 Å, 5 Cs at 2.97–3.09 Å
Volume 118.4 Å³ per formula unit, formation energy -957 kJ/mol

### CsBePO4
Space group Pnma (No. 62), 28 atoms in the conventional cell
Cell: a = 8.553 Å, b = 5.127 Å, c = 8.861 Å
Cs ×4 at 0.5067 0.7500 0.2977; neighbours 15 O at 3.10–3.67 Å
Be ×4 at 0.1778 0.2500 0.4118; neighbours 4 O at 1.60–1.62 Å
P ×4 at 0.3136 0.2500 0.0820; neighbours 4 O at 1.52–1.53 Å
O ×4 at 0.4904 0.2500 0.0932; neighbours 1 P at 1.52 Å, 1 Be at 1.60 Å, 3 Cs at 3.14–3.46 Å
O ×8 at 0.7560 0.4923 0.5029; neighbours 1 P at 1.53 Å, 1 Be at 1.62 Å, 4 Cs at 3.10–3.67 Å
O ×4 at 0.2578 0.7500 0.7392; neighbours 1 P at 1.52 Å, 1 Be at 1.62 Å, 4 Cs at 3.28–3.46 Å
Volume 97.1 Å³ per formula unit, formation energy -1918 kJ/mol

### Be2Cu
Space group Fd-3m (No. 227), 24 atoms in the conventional cell, origin choice 2
Cell: a = 5.992 Å
Be ×16 at 0.2500 0.0000 0.7500; neighbours 6 Be at 2.12 Å, 6 Cu at 2.48 Å
Cu ×8 at 0.6250 0.1250 0.6250; neighbours 12 Be at 2.48 Å, 4 Cu at 2.59 Å
Volume 26.9 Å³ per formula unit, formation energy -34 kJ/mol
Same arrangement of atoms: EuPt2, ZrV2, Au2Pb, PrRu2

### BeCu
Space group Pm-3m (No. 221), 2 atoms in the conventional cell
Cell: a = 2.684 Å
Be ×1 at 0.0000 0.0000 0.0000; neighbours 8 Cu at 2.32 Å
Cu ×1 at 0.5000 0.5000 0.5000; neighbours 8 Be at 2.32 Å, 6 Cu at 2.68 Å
Volume 19.3 Å³ per formula unit, formation energy -15 kJ/mol
Same arrangement of atoms: NbN, GdTl, YbHg, TaN

### Be3Cu
Space group R3m (No. 160), 36 atoms in the conventional cell
Cell: a = 4.202 Å, c = 20.577 Å
Be ×9 at 0.6667 0.8334 0.3961; neighbours 6 Be at 2.09 Å, 4 Cu at 2.42–2.47 Å
Be ×9 at 0.0000 0.5000 0.5621; neighbours 6 Be at 2.10 Å, 5 Cu at 2.46–2.52 Å
Be ×3 at 0.3333 0.6667 0.4790; neighbours 6 Be at 2.09 Å, 3 Cu at 2.46 Å
Be ×3 at 0.6667 0.3333 0.6460; neighbours 6 Be at 2.10 Å, 6 Cu at 2.47 Å
Be ×3 at 0.6667 0.3333 0.4585; neighbours 4 Cu at 2.51–2.56 Å
Cu ×3 at 0.0000 0.0000 0.6246; neighbours 12 Be at 2.46 Å, 4 Cu at 2.60 Å
Cu ×3 at 0.6667 0.3333 0.3363; neighbours 13 Be at 2.44–2.52 Å, 3 Cu at 2.60 Å
Cu ×3 at 0.0000 0.0000 0.4978; neighbours 15 Be at 2.42–2.56 Å, 1 Cu at 2.61 Å
Volume 35.0 Å³ per formula unit, formation energy -34 kJ/mol

### K2Be2CuO6F8
Space group P2_1 (No. 4), 38 atoms in the conventional cell
Cell: a = 5.086 Å, b = 17.026 Å, c = 6.597 Å, β = 111.42 °
K ×2 at 0.0349 0.8981 0.8262; neighbours 7 F at 2.64–2.90 Å, 3 O at 2.91–3.39 Å
K ×2 at 0.4633 0.1018 0.6761; neighbours 7 F at 2.64–2.90 Å, 4 O at 2.91–3.54 Å
Be ×2 at 0.1420 0.0806 0.0440; neighbours 4 F at 1.49–1.61 Å
Be ×2 at 0.3562 0.9194 0.4581; neighbours 4 F at 1.49–1.61 Å
Cu ×2 at 0.7491 0.0000 0.2510; neighbours 4 F at 1.89 Å
O ×2 at 0.7392 0.2088 0.2675; neighbours 2 O at 1.26 Å
O ×2 at 0.7586 0.7912 0.2348; neighbours 2 O at 1.26 Å, 1 K at 3.54 Å
O ×2 at 0.1781 0.3005 0.5624; neighbours 1 O at 1.27 Å, 1 K at 2.91 Å
O ×2 at 0.3238 0.6996 0.9353; neighbours 1 O at 1.27 Å, 1 K at 2.91 Å
O ×2 at 0.7803 0.1477 0.3827; neighbours 1 O at 1.26 Å, 2 K at 3.04–3.39 Å
O ×2 at 0.7176 0.8522 0.1194; neighbours 1 O at 1.26 Å, 2 K at 3.04–3.39 Å
F ×2 at 0.0471 0.1251 0.8338; neighbours 1 Be at 1.50 Å, 2 K at 2.71–2.79 Å
F ×2 at 0.4511 0.8750 0.6685; neighbours 1 Be at 1.50 Å, 2 K at 2.71–2.79 Å
F ×2 at 0.8910 0.4779 0.5374; neighbours 1 Be at 1.61 Å, 1 Cu at 1.89 Å, 2 K at 2.80–2.90 Å
F ×2 at 0.6109 0.5222 0.9605; neighbours 1 Be at 1.61 Å, 1 Cu at 1.89 Å, 2 K at 2.80–2.90 Å
F ×2 at 0.8924 0.0198 0.0294; neighbours 1 Be at 1.61 Å, 1 Cu at 1.89 Å, 2 K at 2.71–2.90 Å
F ×2 at 0.6057 0.9802 0.4726; neighbours 1 Be at 1.61 Å, 1 Cu at 1.89 Å, 2 K at 2.71–2.90 Å
F ×2 at 0.2283 0.1254 0.2527; neighbours 1 Be at 1.49 Å, 1 K at 2.64 Å
F ×2 at 0.2697 0.8746 0.2495; neighbours 1 Be at 1.49 Å, 1 K at 2.64 Å
Volume 265.9 Å³ per formula unit, formation energy -3530 kJ/mol